## Crystal structures (calculated, from a machine-learned potential, ±0.05 eV/atom)

Mg5Ce2Au
Space group R-3m (No. 166), 24 atoms in the conventional cell
Cell: a = 5.086 Å, c = 24.773 Å
Ce ×6 at 0.6667 0.3333 0.5878; neighbours 11 Mg at 3.03–3.53 Å, 3 Au at 3.65 Å, 9 Ce at 4.89–5.09 Å
Mg ×6 at 0.3333 0.6667 0.5371; neighbours 3 Au at 3.08 Å, 4 Ce at 3.10–3.19 Å, 4 Mg at 3.21–3.47 Å
Mg ×6 at 0.0000 0.0000 0.3825; neighbours 1 Au at 2.91 Å, 4 Ce at 3.03–3.17 Å, 3 Mg at 3.18 Å
Mg ×3 at 0.3333 0.6667 0.6667; neighbours 8 Mg at 3.18–3.21 Å, 6 Ce at 3.53 Å
Au ×3 at 0.0000 0.0000 0.5000; neighbours 8 Mg at 2.91–3.08 Å, 6 Ce at 3.65 Å
Volume 185.0 Å³ per formula unit, formation energy -0.202 eV/atom

---

Sc2S3
Space group Fddd (No. 70), 80 atoms in the conventional cell, origin choice 2
Cell: a = 7.357 Å, b = 10.339 Å, c = 21.951 Å
Sc ×16 at 0.6250 0.6250 0.0415; neighbours 6 S at 2.55–2.59 Å
Sc ×16 at 0.6250 0.1250 0.8774; neighbours 6 S at 2.56–2.59 Å
S ×16 at 0.8822 0.1250 0.1250; neighbours 4 Sc at 2.56–2.59 Å
S ×32 at 0.6178 0.8715 0.2061; neighbours 4 Sc at 2.55–2.59 Å
Volume 104.4 Å³ per formula unit, formation energy -2.215 eV/atom

---

Na10H6B18O35
Space group P1 (No. 1), 69 atoms in the conventional cell
Cell: a = 6.651 Å, b = 9.291 Å, c = 11.758 Å, α = 83.27 °, β = 75.28 °, γ = 80.93 °
Na: neighbours 5 to 8 O at 2.23–3.03 Å
B: neighbours 3 to 4 O at 1.33–1.51 Å
H: neighbours 1 O at 0.97–1.04 Å
O: neighbours 1 to 2 B at 1.33–1.51 Å, 1 to 3 Na at 2.23–3.03 Å, 0 to 1 H at 0.97–1.04 Å
Volume 691.6 Å³ per formula unit, formation energy -2.460 eV/atom

---

Ba6Mg11F34
Space group P-1 (No. 2), 51 atoms in the conventional cell
Cell: a = 7.449 Å, b = 9.843 Å, c = 9.960 Å, α = 81.57 °, β = 72.39 °, γ = 71.85 °
Ba ×2 at 0.6736 0.6552 0.9685; neighbours 13 F at 2.59–3.42 Å
Ba ×2 at 0.6389 0.9042 0.2697; neighbours 12 F at 2.63–3.12 Å
Ba ×2 at 0.2124 0.6359 0.3437; neighbours 12 F at 2.57–3.47 Å
Mg ×2 at 0.1905 0.0042 0.1849; neighbours 6 F at 1.92–2.04 Å
Mg ×2 at 0.1072 0.7504 0.0099; neighbours 6 F at 1.95–2.03 Å
Mg ×2 at 0.3037 0.7523 0.6994; neighbours 6 F at 1.92–2.07 Å
Mg ×2 at 0.7306 0.7448 0.6083; neighbours 6 F at 1.92–1.99 Å
Mg ×2 at 0.8171 0.5122 0.2918; neighbours 6 F at 1.92–2.03 Å
Mg ×1 at 0.0000 0.0000 0.5000; neighbours 6 F at 1.95–1.99 Å
F ×2 at 0.3051 0.6201 0.5756; neighbours 2 Mg at 1.92–1.94 Å, 1 Ba at 2.57 Å
F ×2 at 0.4788 0.8615 0.5715; neighbours 2 Mg at 1.98 Å, 2 Ba at 2.75–2.90 Å
F ×2 at 0.7599 0.1030 0.6333; neighbours 2 Mg at 1.95–2.03 Å, 2 Ba at 2.69–2.85 Å
F ×2 at 0.6788 0.8652 0.7652; neighbours 2 Mg at 1.97–2.03 Å, 2 Ba at 2.67–2.79 Å
F ×2 at 0.9447 0.1364 0.8294; neighbours 2 Mg at 1.96–1.99 Å, 2 Ba at 2.80–2.87 Å
F ×2 at 0.9479 0.6295 0.1391; neighbours 2 Mg at 1.97–2.00 Å, 4 Ba at 2.96–3.33 Å
F ×2 at 0.5572 0.6316 0.7299; neighbours 2 Mg at 1.98 Å, 2 Ba at 2.72–2.83 Å
F ×2 at 0.8840 0.8549 0.4744; neighbours 2 Mg at 1.92–1.96 Å, 2 Ba at 2.82–3.02 Å
F ×2 at 0.8434 0.3734 0.1509; neighbours 3 Mg at 2.03–2.07 Å, 2 Ba at 3.21–3.36 Å
F ×2 at 0.5802 0.6400 0.2551; neighbours 1 Mg at 1.92 Å, 3 Ba at 2.62–2.80 Å
F ×2 at 0.4443 0.8820 0.0972; neighbours 1 Mg at 1.92 Å, 2 Ba at 2.59–2.63 Å
F ×2 at 0.0750 0.4019 0.3145; neighbours 2 Mg at 1.95 Å, 3 Ba at 2.88–3.47 Å
F ×2 at 0.0607 0.8932 0.6741; neighbours 3 Mg at 1.97–2.04 Å
F ×2 at 0.8576 0.8633 0.9738; neighbours 2 Mg at 1.94 Å, 2 Ba at 2.81–2.92 Å
F ×2 at 0.3280 0.6121 0.0663; neighbours 1 Mg at 1.95 Å, 3 Ba at 2.61–2.71 Å
F ×2 at 0.1973 0.3729 0.5569; neighbours 2 Mg at 1.97–1.99 Å, 3 Ba at 2.93–3.12 Å
F ×2 at 0.7343 0.1465 0.1354; neighbours 2 Mg at 1.95 Å, 2 Ba at 2.74–3.42 Å
Volume 660.3 Å³ per formula unit, formation energy -4.007 eV/atom

---

Sm2W3O12
Space group C2/c (No. 15), 68 atoms in the conventional cell
Cell: a = 7.681 Å, b = 11.438 Å, c = 11.412 Å, β = 109.45 °
Sm ×8 at 0.6664 0.8768 0.5938; neighbours 8 O at 2.35–2.45 Å
W ×8 at 0.8549 0.8934 0.9498; neighbours 5 O at 1.74–2.15 Å
W ×4 at 0.0000 0.6325 0.7500; neighbours 4 O at 1.76–1.81 Å
O ×8 at 0.7771 0.8195 0.8039; neighbours 1 W at 1.78 Å, 1 Sm at 2.35 Å
O ×8 at 0.6667 0.0429 0.7208; neighbours 1 W at 1.76 Å, 1 Sm at 2.39 Å
O ×8 at 0.1272 0.7098 0.8910; neighbours 1 W at 1.81 Å, 2 Sm at 2.44 Å
O ×8 at 0.4473 0.7151 0.5604; neighbours 1 W at 1.74 Å, 1 Sm at 2.44 Å
O ×8 at 0.6364 0.9517 0.9595; neighbours 1 W at 1.84 Å, 2 Sm at 2.36–2.45 Å
O ×8 at 0.9404 0.9633 0.5777; neighbours 2 W at 1.88–2.15 Å, 1 Sm at 2.39 Å
Volume 236.4 Å³ per formula unit, formation energy -2.784 eV/atom

---

Fe5Si3
Space group P6_3/mcm (No. 193), 16 atoms in the conventional cell
Cell: a = 6.708 Å, c = 4.679 Å
Fe ×6 at 0.7623 0.7623 0.2500; neighbours 5 Si at 2.32–2.57 Å, 10 Fe at 2.76–2.87 Å
Fe ×4 at 0.6667 0.3333 0.0000; neighbours 8 Fe at 2.34–2.87 Å, 6 Si at 2.37 Å
Si ×6 at 0.0000 0.6037 0.2500; neighbours 9 Fe at 2.32–2.57 Å
Volume 91.2 Å³ per formula unit, formation energy -0.274 eV/atom

---

MgV2MoO8
Space group P1 (No. 1), 12 atoms in the conventional cell
Cell: a = 3.819 Å, b = 4.034 Å, c = 9.975 Å, α = 89.29 °, β = 79.13 °, γ = 89.85 °
Mg ×1 at 0.6715 0.4795 0.5842; neighbours 5 O at 1.93–2.04 Å
V ×1 at 0.7814 0.0388 0.3684; neighbours 6 O at 1.65–2.39 Å
V ×1 at 0.1539 0.9748 0.6221; neighbours 6 O at 1.68–2.06 Å
Mo ×1 at 0.0366 0.0427 0.0001; neighbours 6 O at 1.72–2.33 Å
O ×1 at 0.0090 0.4667 0.9882; neighbours 2 Mo at 1.72–2.33 Å
O ×1 at 0.6762 0.9751 0.5794; neighbours 3 V at 1.95–2.08 Å, 2 Mg at 2.00–2.04 Å
O ×1 at 0.8976 0.9680 0.1780; neighbours 1 Mo at 1.78 Å, 1 V at 1.89 Å
O ×1 at 0.1558 0.4661 0.6160; neighbours 2 Mg at 1.93 Å, 2 V at 1.98–2.05 Å
O ×1 at 0.2599 0.9606 0.4124; neighbours 3 V at 1.98–2.06 Å
O ×1 at 0.7752 0.4476 0.3763; neighbours 2 V at 1.65–2.39 Å, 1 Mg at 2.04 Å
O ×1 at 0.0807 0.9600 0.7935; neighbours 1 V at 1.68 Å, 1 Mo at 2.07 Å
O ×1 at 0.5022 0.9764 0.9813; neighbours 2 Mo at 1.77–2.10 Å
Volume 150.9 Å³ per formula unit, formation energy -2.287 eV/atom

---

ScH15C3S3O12
Space group R-3 (No. 148), 408 atoms in the conventional cell
Cell: a = 13.882 Å, c = 25.171 Å
Sc ×3 at 0.0000 0.0000 0.0000
Sc ×3 at 0.6667 0.3333 0.8333
Sc ×6 at 0.6667 0.3333 0.5613
H ×18 at 0.4615 0.8796 0.6253
H ×18 at 0.1702 0.1385 0.9302
H ×18 at 0.6541 0.4621 0.7508
H ×18 at 0.7432 0.5431 0.7928
H ×18 at 0.6059 0.8803 0.8674
H ×18 at 0.6595 0.9780 0.8135
H ×18 at 0.5759 0.8327 0.8001
H ×18 at 0.4324 0.2635 0.6936
H ×18 at 0.3522 0.2992 0.6508
H ×18 at 0.4038 0.3718 0.7122
C ×18 at 0.5909 0.8993 0.8274
C ×18 at 0.4198 0.3304 0.6795
S ×18 at 0.4715 0.9118 0.8284
S ×18 at 0.5424 0.4292 0.6481
O ×18 at 0.1124 0.1359 0.9541
O ×18 at 0.6860 0.4651 0.7859
O ×18 at 0.7111 0.4687 0.5107
O ×18 at 0.4880 0.9957 0.8674
O ×18 at 0.4545 0.9387 0.7747
O ×18 at 0.5620 0.3671 0.6056
O ×18 at 0.5223 0.5131 0.6248
O ×18 at 0.6317 0.4732 0.6866
Volume 350.1 Å³ per formula unit, formation energy -1.139 eV/atom

* * *

## Crystal structure (±1.2 kcal/mol per atom)

### Ce3YAu8In4
Space group R-3m (No. 166), 48 atoms in the conventional cell
Cell: a = 4.922 Å, c = 48.779 Å
Ce ×6 at 0.6667 0.3333 0.5846; neighbours 8 Au at 3.04–3.12 Å, 6 In at 3.47–3.51 Å, 3 Y at 4.91 Å, 9 Ce at 4.92–5.01 Å
Ce ×3 at 0.0000 0.0000 0.5000; neighbours 8 Au at 3.03 Å, 6 In at 3.51 Å, 12 Ce at 4.92–5.01 Å
Y ×3 at 0.3333 0.6667 0.6667; neighbours 8 Au at 2.92–2.98 Å, 6 In at 3.48 Å, 6 Ce at 4.91 Å
In ×6 at 0.3333 0.6667 0.5423; neighbours 8 Au at 3.00–3.15 Å, 6 Ce at 3.51 Å
In ×6 at 0.0000 0.0000 0.3745; neighbours 8 Au at 2.90–3.09 Å, 3 Ce at 3.47 Å, 3 Y at 3.48 Å
Au ×6 at 0.6667 0.3333 0.5221; neighbours 4 In at 3.01–3.14 Å, 4 Ce at 3.04 Å
Au ×6 at 0.0000 0.0000 0.4379; neighbours 4 In at 3.00–3.09 Å, 4 Ce at 3.03–3.05 Å
Au ×6 at 0.3333 0.6667 0.3516; neighbours 4 In at 2.90–3.05 Å, 3 Y at 2.98 Å, 1 Ce at 3.12 Å, 3 Au at 3.35 Å
Au ×6 at 0.3333 0.6667 0.6069; neighbours 1 Y at 2.92 Å, 4 In at 2.98–3.15 Å, 3 Ce at 3.04 Å
Volume 341.2 Å³ per formula unit, formation energy -260 kcal/mol